# Crystal structure (computed, ±5 kJ/mol per atom)

### YFeN2
Space group Pbca (No. 61), 64 atoms in the conventional cell
Cell: a = 5.960 Å, b = 11.194 Å, c = 13.362 Å
Y ×8 at 0.6743 0.0364 0.8155; neighbours 6 N at 2.23–2.63 Å
Y ×8 at 0.9326 0.2749 0.9411; neighbours 6 N at 2.20–2.73 Å
Fe ×8 at 0.1731 0.9646 0.9529; neighbours 4 N at 1.82–1.95 Å, 1 Fe at 2.54 Å
Fe ×8 at 0.2519 0.2768 0.7788; neighbours 3 N at 1.90–1.93 Å
N ×8 at 0.1745 0.3679 0.0383; neighbours 1 Fe at 1.82 Å, 3 Y at 2.20–2.24 Å
N ×8 at 0.6343 0.4063 0.9559; neighbours 2 Fe at 1.90–1.95 Å, 3 Y at 2.32–2.73 Å
N ×8 at 0.9817 0.1813 0.7801; neighbours 2 Fe at 1.91–1.93 Å, 3 Y at 2.36–2.49 Å
N ×8 at 0.6679 0.4293 0.6705; neighbours 2 Fe at 1.90–1.94 Å, 3 Y at 2.37–2.68 Å
Volume 55.7 Å³ per formula unit, formation energy -264 kJ/mol

* * *

# Crystal structures (±1.2 kcal/mol per atom)

Y2Fe3N4
Space group C2/c (No. 15), 36 atoms in the conventional cell
Cell: a = 10.245 Å, b = 7.025 Å, c = 6.387 Å, β = 104.04 °
Y ×8 at 0.2136 0.6173 0.7369; neighbours 6 N at 2.30–2.59 Å
Fe ×8 at 0.9641 0.1308 0.0742; neighbours 3 N at 1.85–1.92 Å, 3 Fe at 2.19–2.40 Å
Fe ×4 at 0.0000 0.2708 0.7500; neighbours 4 N at 2.01–2.12 Å, 2 Fe at 2.40 Å
N ×8 at 0.3708 0.6068 0.5065; neighbours 3 Fe at 1.89–2.12 Å, 3 Y at 2.43–2.59 Å
N ×8 at 0.1232 0.6563 0.0624; neighbours 2 Fe at 1.85–2.01 Å, 3 Y at 2.30–2.49 Å
Volume 111.5 Å³ per formula unit, formation energy -132 kcal/mol

---

Zn3FeN3
Space group P2_1/m (No. 11), 14 atoms in the conventional cell
Cell: a = 7.670 Å, b = 3.445 Å, c = 8.157 Å, β = 116.55 °
Zn ×2 at 0.0070 0.2500 0.7174; neighbours 3 N at 1.95–2.00 Å
Zn ×2 at 0.3537 0.2500 0.3611; neighbours 3 N at 1.98–2.01 Å
Zn ×2 at 0.6442 0.2500 0.9636; neighbours 3 N at 1.96–1.98 Å
Fe ×2 at 0.2988 0.7500 0.6687; neighbours 3 N at 1.85–1.87 Å
N ×2 at 0.1389 0.7500 0.7848; neighbours 1 Fe at 1.85 Å, 3 Zn at 1.95–1.98 Å
N ×2 at 0.2821 0.7500 0.4334; neighbours 1 Fe at 1.87 Å, 3 Zn at 1.98–2.00 Å
N ×2 at 0.5584 0.7500 0.8374; neighbours 1 Fe at 1.85 Å, 3 Zn at 1.96–2.01 Å
Volume 96.4 Å³ per formula unit, formation energy 20 kcal/mol

---

Zn5FeN4
Space group Pmn2_1 (No. 31), 20 atoms in the conventional cell
Cell: a = 6.511 Å, b = 4.992 Å, c = 7.184 Å
Zn ×4 at 0.2511 0.2007 0.5788; neighbours 3 N at 1.95–2.06 Å
Zn ×4 at 0.2458 0.2914 0.9470; neighbours 4 N at 2.01–2.17 Å
Zn ×2 at 0.0000 0.7578 0.7550; neighbours 4 N at 2.02–2.19 Å
Fe ×2 at 0.5000 0.7739 0.7679; neighbours 4 N at 2.03–2.27 Å
N ×4 at 0.7454 0.5320 0.7220; neighbours 4 Zn at 1.95–2.16 Å, 1 Fe at 2.03 Å
N ×2 at 0.0000 0.9817 0.4930; neighbours 1 Fe at 2.03 Å, 5 Zn at 2.06–2.19 Å
N ×2 at 0.0000 0.0127 0.9884; neighbours 5 Zn at 2.05–2.14 Å, 1 Fe at 2.27 Å
Volume 116.7 Å³ per formula unit, formation energy 21 kcal/mol

---

Fe4ZrN4
Space group P-1 (No. 2), 18 atoms in the conventional cell
Cell: a = 5.186 Å, b = 5.356 Å, c = 7.804 Å, α = 79.23 °, β = 75.00 °, γ = 67.27 °
Zr ×2 at 0.5691 0.7881 0.1918; neighbours 5 N at 2.12–2.33 Å
Fe ×2 at 0.8949 0.6878 0.7742; neighbours 4 N at 1.92–2.04 Å, 1 Fe at 2.61 Å
Fe ×2 at 0.1966 0.7365 0.9786; neighbours 4 N at 1.96–2.24 Å, 1 Fe at 2.61 Å
Fe ×2 at 0.0275 0.7529 0.4144; neighbours 5 N at 2.01–2.39 Å
Fe ×2 at 0.5399 0.2603 0.3991; neighbours 5 N at 2.02–2.26 Å
N ×2 at 0.2769 0.0053 0.4081; neighbours 5 Fe at 2.01–2.26 Å, 1 Zr at 2.13 Å
N ×2 at 0.7988 0.9293 0.9527; neighbours 3 Fe at 1.92–1.97 Å, 2 Zr at 2.12–2.33 Å
N ×2 at 0.3861 0.4983 0.1874; neighbours 5 Fe at 2.00–2.39 Å, 1 Zr at 2.12 Å
N ×2 at 0.2137 0.4725 0.6044; neighbours 5 Fe at 1.95–2.25 Å, 1 Zr at 2.15 Å
Volume 96.1 Å³ per formula unit, formation energy -49 kcal/mol

---

Na3Fe
Space group P6_3/mmc (No. 194), 8 atoms in the conventional cell
Cell: a = 6.824 Å, c = 5.502 Å
Na ×6 at 0.3498 0.1749 0.7500; neighbours 8 Na at 3.24–3.58 Å, 4 Fe at 3.33–3.41 Å
Fe ×2 at 0.6667 0.3333 0.2500; neighbours 12 Na at 3.33–3.41 Å
Volume 110.9 Å³ per formula unit, formation energy 57 kcal/mol
Same arrangement of atoms: Eu3Nb, HgIn3, YbCe3, Rb3Er

---

Na3Fe
Space group Pm-3m (No. 221), 4 atoms in the conventional cell
Cell: a = 4.798 Å
Na ×3 at 0.0000 0.5000 0.5000; neighbours 8 Na at 3.39 Å, 4 Fe at 3.39 Å
Fe ×1 at 0.0000 0.0000 0.0000; neighbours 12 Na at 3.39 Å
Volume 110.4 Å³ per formula unit, formation energy 58 kcal/mol
Same arrangement of atoms: Na3Yb, Mg3Re, Cr3Fe, Ca3Cd